# Crystal structure (calculated, from a machine-learned potential, ±0.03 eV per atom)

Cr2TiSe4
Space group C2/m (No. 12), 14 atoms in the conventional cell
Cell: a = 13.377 Å, b = 3.601 Å, c = 6.389 Å, β = 118.16 °
Ti ×2; neighbours 6 Se at 2.56–2.60 Å
Cr ×4; neighbours 6 Se at 2.49–2.61 Å
Se ×4; neighbours 3 Cr at 2.49–2.54 Å, 1 Ti at 2.56 Å
Se ×4; neighbours 3 Cr at 2.57–2.61 Å, 2 Ti at 2.60 Å
Volume 135.7 Å³ per formula unit, formation energy -6.26 eV per formula unit

# Crystal structures (±4 kJ/mol per atom)

### CrUSe3
Space group Pnma (No. 62), 20 atoms in the conventional cell
Cell: a = 7.348 Å, b = 9.332 Å, c = 6.390 Å
U ×4 at 0.1179 0.2500 0.0559; neighbours 9 Se at 2.84–3.89 Å
Cr ×4 at 0.5000 0.5000 0.0000; neighbours 6 Se at 2.51–2.63 Å
Se ×8 at 0.1786 0.9444 0.8366; neighbours 2 Cr at 2.57–2.63 Å, 3 U at 2.92–3.21 Å
Se ×4 at 0.4656 0.2500 0.8611; neighbours 2 Cr at 2.51 Å, 3 U at 2.84–3.89 Å
Volume 109.5 Å³ per formula unit, formation energy −586 kJ/mol

### Zn3CrSe4
Space group P-43m (No. 215), 8 atoms in the conventional cell
Cell: a = 5.700 Å
Zn ×3 at 0.5000 0.5000 0.0000; neighbours 4 Se at 2.45 Å
Cr ×1 at 0.0000 0.0000 0.0000; neighbours 4 Se at 2.51 Å
Se ×4 at 0.7456 0.7456 0.2544; neighbours 3 Zn at 2.45 Å, 1 Cr at 2.51 Å
Volume 185.2 Å³ per formula unit, formation energy −568 kJ/mol
Same arrangement of atoms: CdHg3Te4, Zn3CdS4, AlGa3N4, Ga4BiAs3